# Polymorphs of IrSe3Br9 (calculated, from a machine-learned potential, ±8 kJ/mol)

a) P2_1/c, 389.1 Å³ per formula unit, relative energy 1.6 kJ/mol; a = 11.831 Å, b = 9.512 Å, c = 17.973 Å, β = 129.7 °
   Ir: 3 Se at 2.39 Å, 3 Br at 2.49 Å
   Se: 2 Br at 2.31–2.35 Å, 1 Ir at 2.39 Å
   Br: 0 to 1 Ir at 2.49 Å, 0 to 1 Se at 2.31–2.35 Å
b) P2_1/c, 382.6 Å³ per formula unit, relative energy 6.6 kJ/mol; a = 8.532 Å, b = 12.665 Å, c = 16.030 Å, β = 117.9 °
   Ir: 3 Se at 2.38–2.42 Å, 3 Br at 2.48–2.52 Å
   Se: 2 Br at 2.31–2.35 Å, 1 Ir at 2.38–2.42 Å
   Br: 0 to 1 Ir at 2.48–2.52 Å, 0 to 1 Se at 2.31–2.35 Å
c) P-1, 389.0 Å³ per formula unit, relative energy 0.0 kJ/mol; a = 7.821 Å, b = 8.296 Å, c = 13.145 Å, α = 81.8 °, β = 84.7 °, γ = 67.3 °
   Ir: 3 Se at 2.40 Å, 3 Br at 2.48–2.53 Å
   Se: 2 Br at 2.32–2.35 Å, 1 Ir at 2.40 Å
   Br: 0 to 1 Ir at 2.48–2.53 Å, 0 to 1 Se at 2.32–2.35 Å


# Lowest-energy products of mixtures of solids, 0 K

4 IrBr3 + 3 Zr = 4 Ir + 3 ZrBr4   -363 ± 9 kcal/mol
3 WO3 + Dy2O3 = Dy2W3O12   -41 ± 7 kcal/mol


IrBr3 + WBr6: no products of lower energy found
K2Te + Y: no products of lower energy found
TcI4 + NaI: no products of lower energy found
SnI2 + LuI3: no products of lower energy found
5 MoO2 + 14 Rb2O -> 2 Rb9O2 + 5 Rb2MoO4   -1367 ± 60 kJ/mol
NbCl5 + 5 Li -> Nb + 5 LiCl   -1240 ± 20 kJ/mol
ZrO2 + RuO2: no products of lower energy found
ErI3 + SmI3: no products of lower energy found
TaBr5 + Ir: no products of lower energy found
HoBr3 + Bi: no products of lower energy found


2 IrBr3 + 3 Mn → 2 Ir + 3 MnBr2   -8.95 ± 0.2 eV
15 TiO2 + 20 Eu → 14 EuO + 4 Ti3O + 3 Eu2TiO4   -34.61 ± 0.8 eV
Cs2S + ThS2: no products of lower energy found
WCl6 + MoCl4: no products of lower energy found
PdS + IrS2: no products of lower energy found
TmI3 + SrI2: no products of lower energy found
La2O3 + 2 Y → 2 La + Y2O3   -1.37 ± 0.14 eV
12 SbCl5 + 15 Ti → 7 Sb + 5 SbCl3 + 15 TiCl3   -74.23 ± 0.8 eV
3 HgS + 2 Gd → 3 Hg + Gd2S3   -10.46 ± 0.3 eV
TiO2 + TcO2: no products of lower energy found


# Crystal structure (±1.2 kcal/mol per atom)

### IrC3
Space group Pnma (No. 62), 16 atoms in the conventional cell
Cell: a = 13.638 Å, b = 2.588 Å, c = 4.302 Å
Ir ×4 at 0.1627 0.7500 0.5058; neighbours 5 C at 2.00–2.11 Å, 6 Ir at 2.59–3.46 Å
C ×4 at 0.3036 0.7500 0.3777; neighbours 1 C at 1.46 Å, 3 Ir at 2.00–2.11 Å
C ×4 at 0.9770 0.7500 0.9705; neighbours 3 C at 1.46–1.49 Å
C ×4 at 0.3730 0.7500 0.6377; neighbours 2 C at 1.46–1.49 Å, 2 Ir at 2.10 Å
Volume 38.0 Å³ per formula unit, formation energy 71 kcal/mol


# Polymorphs of IrC2 (±1.9 kJ/mol)

1) C2/m, 29.3 Å³ per formula unit, energy above the lowest 15.6 kJ/mol; a = 5.546 Å, b = 2.775 Å, c = 4.343 Å, β = 118.6 °
   Ir: 6 C at 2.10–2.16 Å, 6 Ir at 2.77–3.10 Å
   C: 1 C at 1.36 Å, 3 Ir at 2.10–2.16 Å

2) C2/m, 29.0 Å³ per formula unit, energy above the lowest 0.0 kJ/mol; a = 8.755 Å, b = 5.427 Å, c = 9.784 Å, β = 91.6 °
   Ir: 6 to 7 C at 2.01–2.59 Å, 4 to 6 Ir at 2.69–3.44 Å
   C: 1 C at 1.31–1.44 Å, 3 to 4 Ir at 2.01–2.59 Å

3) Ima2, 31.8 Å³ per formula unit, energy above the lowest 79.9 kJ/mol; a = 5.512 Å, b = 5.047 Å, c = 4.578 Å
   Ir: 5 C at 2.00–2.54 Å, 4 Ir at 2.79–3.12 Å
   C: 1 C at 1.34 Å, 2 to 3 Ir at 2.00–2.54 Å

4) C2/m, 28.3 Å³ per formula unit, energy above the lowest 100.4 kJ/mol; a = 6.743 Å, b = 3.037 Å, c = 5.732 Å, β = 105.3 °
   Ir: 7 C at 2.09–2.13 Å, 5 Ir at 2.86–3.39 Å
   C: 3 to 4 Ir at 2.09–2.13 Å, 0 to 1 C at 1.41 Å


# Crystal structure (±0.05 eV/atom)

### Ir5C3
Space group Cmmm (No. 65), 16 atoms in the conventional cell
Cell: a = 6.701 Å, b = 10.577 Å, c = 2.984 Å
Ir ×2; neighbours 10 Ir at 2.73–2.98 Å
Ir ×8; neighbours 3 C at 2.00 Å, 7 Ir at 2.65–2.98 Å
C ×2; neighbours 4 Ir at 2.00 Å
C ×4; neighbours 4 Ir at 2.00 Å
Volume 105.7 Å³ per formula unit, formation energy 0.909 eV/atom


# Crystal structures

### IrC2
Space group C2/m (No. 12), 6 atoms in the conventional cell
Cell: a = 5.546 Å, b = 2.775 Å, c = 4.343 Å, β = 118.61 °
Ir ×2 at 0.0000 0.0000 0.5000; neighbours 6 C at 2.10–2.16 Å, 6 Ir at 2.77–3.10 Å
C ×4 at 0.4418 0.0000 0.8218; neighbours 1 C at 1.36 Å, 3 Ir at 2.10–2.16 Å
Volume 29.3 Å³ per formula unit, formation energy 0.940 eV/atom

### TiCu4
Space group Pnma (No. 62), 20 atoms in the conventional cell
Cell: a = 4.509 Å, b = 4.324 Å, c = 12.866 Å
Ti ×4 at 0.6526 0.7500 0.5966; neighbours 12 Cu at 2.57–2.67 Å, 2 Ti at 3.57 Å
Cu ×4 at 0.6588 0.7500 0.0030; neighbours 8 Cu at 2.53–2.69 Å, 4 Ti at 2.57–2.62 Å
Cu ×4 at 0.6523 0.7500 0.7995; neighbours 9 Cu at 2.59–2.62 Å, 3 Ti at 2.61 Å
Cu ×4 at 0.6802 0.7500 0.3949; neighbours 9 Cu at 2.48–2.69 Å, 3 Ti at 2.60–2.63 Å
Cu ×4 at 0.6721 0.7500 0.2020; neighbours 10 Cu at 2.48–2.62 Å, 2 Ti at 2.67 Å
Volume 62.7 Å³ per formula unit, formation energy -0.058 eV/atom

### Fe9Ti7O24
Space group P1 (No. 1), 40 atoms in the conventional cell
Cell: a = 5.063 Å, b = 5.468 Å, c = 14.963 Å, α = 83.78 °, β = 89.91 °, γ = 89.77 °
Ti ×1 at 0.9973 0.2898 0.5722; neighbours 6 O at 1.86–2.11 Å
Ti ×1 at 0.5002 0.7930 0.8233; neighbours 6 O at 1.86–2.09 Å
Ti ×1 at 0.9988 0.7069 0.9272; neighbours 6 O at 1.85–2.09 Å
Ti ×1 at 0.0036 0.7090 0.1787; neighbours 6 O at 1.87–2.15 Å
Ti ×1 at 0.5005 0.2131 0.1759; neighbours 6 O at 1.85–2.17 Å
Ti ×1 at 0.0043 0.7048 0.4273; neighbours 6 O at 1.85–2.20 Å
Ti ×1 at 0.4991 0.2083 0.6774; neighbours 6 O at 1.86–2.08 Å
Fe ×1 at 0.4933 0.7929 0.3262; neighbours 6 O at 1.93–2.12 Å
Fe ×1 at 0.4968 0.2071 0.4253; neighbours 6 O at 2.00–2.19 Å
Fe ×1 at 0.0010 0.7102 0.6777; neighbours 6 O at 2.06–2.18 Å
Fe ×1 at 0.5072 0.2119 0.9277; neighbours 6 O at 2.02–2.19 Å
Fe ×1 at 0.0039 0.2906 0.8234; neighbours 6 O at 2.04–2.19 Å
Fe ×1 at 0.0087 0.2868 0.0697; neighbours 6 O at 1.90–2.19 Å
Fe ×1 at 0.4936 0.7924 0.0725; neighbours 6 O at 2.05–2.21 Å
Fe ×1 at 0.9943 0.2917 0.3219; neighbours 6 O at 2.02–2.20 Å
Fe ×1 at 0.5003 0.7893 0.5716; neighbours 6 O at 2.05–2.19 Å
O ×1 at 0.8183 0.9955 0.1297; neighbours 2 Ti at 1.90–2.15 Å, 2 Fe at 1.99–2.21 Å
O ×1 at 0.6400 0.1538 0.2906; neighbours 1 Ti at 1.85 Å, 3 Fe at 2.02–2.19 Å
O ×1 at 0.3291 0.1541 0.5544; neighbours 2 Ti at 1.86–2.08 Å, 2 Fe at 2.10–2.16 Å
O ×1 at 0.2960 0.5048 0.3729; neighbours 3 Fe at 1.93–2.12 Å, 1 Ti at 2.05 Å
O ×1 at 0.1351 0.6491 0.5436; neighbours 2 Ti at 1.86–2.09 Å, 2 Fe at 2.07–2.18 Å
O ×1 at 0.8343 0.6619 0.8038; neighbours 2 Ti at 1.87–2.07 Å, 2 Fe at 2.06–2.19 Å
O ×1 at 0.8031 0.0184 0.6218; neighbours 2 Ti at 1.87–2.08 Å, 2 Fe at 2.06–2.17 Å
O ×1 at 0.6351 0.1508 0.7930; neighbours 2 Ti at 1.86–2.08 Å, 2 Fe at 2.09–2.18 Å
O ×1 at 0.3563 0.1519 0.0544; neighbours 3 Fe at 1.93–2.07 Å, 1 Ti at 2.02 Å
O ×1 at 0.1656 0.3429 0.6977; neighbours 2 Ti at 1.88–2.11 Å, 2 Fe at 2.04–2.16 Å
O ×1 at 0.8669 0.3507 0.9516; neighbours 3 Fe at 1.90–2.10 Å, 1 Ti at 2.06 Å
O ×1 at 0.3110 0.5204 0.8734; neighbours 2 Ti at 1.86–2.09 Å, 2 Fe at 2.05–2.19 Å
O ×1 at 0.6946 0.4891 0.1306; neighbours 2 Ti at 1.87–2.15 Å, 2 Fe at 2.05–2.19 Å
O ×1 at 0.1250 0.6563 0.0475; neighbours 2 Ti at 1.90–2.11 Å, 2 Fe at 2.06–2.10 Å
O ×1 at 0.8448 0.6644 0.2928; neighbours 2 Ti at 1.88–2.20 Å, 2 Fe at 1.99–2.17 Å
O ×1 at 0.6723 0.8448 0.9468; neighbours 2 Ti at 1.85–2.09 Å, 2 Fe at 2.08–2.16 Å
O ×1 at 0.3250 0.8518 0.2046; neighbours 2 Ti at 1.87–2.17 Å, 2 Fe at 2.00–2.21 Å
O ×1 at 0.1876 0.9799 0.3794; neighbours 1 Ti at 1.85 Å, 3 Fe at 2.06–2.16 Å
O ×1 at 0.1729 0.3610 0.1954; neighbours 2 Ti at 1.88–2.07 Å, 2 Fe at 2.09–2.14 Å
O ×1 at 0.8579 0.3510 0.4572; neighbours 2 Ti at 1.86–2.08 Å, 2 Fe at 2.07–2.20 Å
O ×1 at 0.6940 0.4805 0.6288; neighbours 2 Ti at 1.87–2.08 Å, 2 Fe at 2.05–2.18 Å
O ×1 at 0.6689 0.8414 0.4457; neighbours 1 Ti at 1.88 Å, 3 Fe at 2.04–2.17 Å
O ×1 at 0.3639 0.8493 0.7067; neighbours 2 Ti at 1.87–2.08 Å, 2 Fe at 2.06–2.19 Å
O ×1 at 0.1997 0.9787 0.8800; neighbours 2 Ti at 1.88–2.06 Å, 2 Fe at 2.07–2.19 Å
Volume 411.8 Å³ per formula unit, formation energy -2.454 eV/atom